## Relaxed crystal structure (calculated, ±3 kJ/mol per atom)

AgAl5S8
Space group F-43m (No. 216), 56 atoms in the conventional cell
Cell: a = 10.059 Å
Al ×16 at 0.6184 0.3816 0.1184; neighbours 6 S at 2.33–2.51 Å
Al ×4 at 0.5000 0.5000 0.5000; neighbours 4 S at 2.32 Å
Ag ×4 at 0.2500 0.7500 0.7500; neighbours 4 S at 2.38 Å
S ×16 at 0.3869 0.6131 0.8869; neighbours 3 Al at 2.33 Å, 1 Ag at 2.38 Å
S ×16 at 0.3666 0.6334 0.3666; neighbours 4 Al at 2.32–2.51 Å
Volume 254.4 Å³ per formula unit, formation energy -1610 kJ/mol
Same arrangement of atoms: MgCo5O8, Co5NiS8, AgIn5S8